Crystal structures (computed, machine-learned potential, ±0.7 kcal/mol per atom)

### Mn3Fe2Si3O12
Space group Ia-3d (No. 230), 160 atoms in the conventional cell
Cell: a = 11.764 Å
Mn ×24 at 0.5000 0.7500 0.1250; neighbours 8 O at 2.27–2.39 Å
Fe ×16 at 0.0000 0.5000 0.0000; neighbours 6 O at 1.99 Å
Si ×24 at 0.2500 0.6250 0.5000; neighbours 4 O at 1.64 Å
O ×96 at 0.3026 0.7860 0.0932; neighbours 1 Si at 1.64 Å, 1 Fe at 1.99 Å, 2 Mn at 2.27–2.39 Å
Volume 203.5 Å³ per formula unit, formation energy -1157 kcal/mol
Same arrangement of atoms: Ca3Al2Si3O12, Ag2Ca3Ge3O12, Ca3Ga2Ge3O12, Mg2Y3Ge3O12

### Sr3MnFeO7
Space group Aea2 (No. 41), 48 atoms in the conventional cell
Cell: a = 5.392 Å, b = 5.392 Å, c = 19.934 Å
Sr ×4 at 0.0000 0.0000 0.1828; neighbours 9 O at 2.49–2.70 Å
Sr ×4 at 0.5000 0.0000 0.3171; neighbours 9 O at 2.49–2.70 Å
Sr ×4 at 0.5000 0.0000 0.4998; neighbours 12 O at 2.69 Å
Mn ×4 at 0.0000 0.0000 0.4026; neighbours 6 O at 1.89–1.95 Å
Fe ×4 at 0.5000 0.0000 0.0960; neighbours 6 O at 1.87–1.94 Å
O ×4 at 0.5000 0.0000 0.1923; neighbours 1 Fe at 1.92 Å, 5 Sr at 2.49–2.70 Å
O ×4 at 0.0000 0.0000 0.3078; neighbours 1 Mn at 1.89 Å, 5 Sr at 2.49–2.70 Å
O ×4 at 0.0000 0.5000 0.0005; neighbours 1 Fe at 1.90 Å, 1 Mn at 1.95 Å, 4 Sr at 2.70 Å
O ×8 at 0.7550 0.2550 0.0958; neighbours 2 Fe at 1.87–1.94 Å, 4 Sr at 2.58–2.70 Å
O ×8 at 0.7500 0.7499 0.4047; neighbours 2 Mn at 1.91 Å, 4 Sr at 2.58–2.69 Å
Volume 144.9 Å³ per formula unit, formation energy -703 kcal/mol

### Sr8MnFe7O24
Space group Pm-3m (No. 221), 40 atoms in the conventional cell
Cell: a = 7.636 Å
Sr ×8 at 0.7494 0.2506 0.2506; neighbours 12 O at 2.69 Å
Mn ×1 at 0.5000 0.5000 0.5000; neighbours 6 O at 1.90 Å
Fe ×3 at 0.5000 0.0000 0.0000; neighbours 6 O at 1.89–1.91 Å
Fe ×3 at 0.5000 0.0000 0.5000; neighbours 6 O at 1.91 Å
Fe ×1 at 0.0000 0.0000 0.0000; neighbours 6 O at 1.91 Å
O ×6 at 0.7495 0.0000 0.0000; neighbours 2 Fe at 1.91 Å, 4 Sr at 2.71 Å
O ×12 at 0.7526 0.0000 0.5000; neighbours 2 Fe at 1.89–1.93 Å, 4 Sr at 2.70 Å
O ×6 at 0.7493 0.5000 0.5000; neighbours 1 Mn at 1.90 Å, 1 Fe at 1.91 Å, 4 Sr at 2.69 Å
Volume 445.3 Å³ per formula unit, formation energy -2108 kcal/mol
Same arrangement of atoms: La8Al7InO24

### Sr5MnFe4O10
Space group Fmmm (No. 69), 160 atoms in the conventional cell
Cell: a = 6.871 Å, b = 7.977 Å, c = 39.781 Å
Sr ×8 at 0.7500 0.7500 0.7500; neighbours 8 O at 2.63 Å
Sr ×16 at 0.7500 0.7500 0.5500; neighbours 8 O at 2.62 Å
Sr ×16 at 0.7500 0.7500 0.6500; neighbours 8 O at 2.63 Å
Mn ×4 at 0.5000 0.0000 0.0000; neighbours 4 O at 1.90–1.94 Å
Mn ×4 at 0.0000 0.0000 0.0000; neighbours 4 O at 2.02–2.09 Å
Fe ×8 at 0.0000 0.0000 0.5999; neighbours 4 O at 1.98–2.04 Å
Fe ×8 at 0.0000 0.0000 0.8998; neighbours 4 O at 1.96–2.01 Å
Fe ×8 at 0.5000 0.0000 0.7000; neighbours 4 O at 1.99 Å
Fe ×8 at 0.0000 0.0000 0.6999; neighbours 4 O at 1.98 Å
O ×8 at 0.0000 0.0000 0.7499; neighbours 2 Fe at 1.99 Å, 4 Sr at 2.63 Å
O ×8 at 0.5000 0.7617 0.0000; neighbours 2 Mn at 1.90–2.09 Å, 4 Sr at 2.63 Å
O ×8 at 0.0000 0.0000 0.5487; neighbours 1 Mn at 1.94 Å, 1 Fe at 2.04 Å, 4 Sr at 2.63 Å
O ×8 at 0.5000 0.0000 0.5508; neighbours 1 Fe at 1.96 Å, 1 Mn at 2.02 Å, 4 Sr at 2.63 Å
O ×8 at 0.0000 0.0000 0.6501; neighbours 2 Fe at 1.98 Å, 4 Sr at 2.63 Å
O ×8 at 0.5000 0.0000 0.6498; neighbours 2 Fe at 1.97–2.00 Å, 4 Sr at 2.63 Å
O ×16 at 0.0000 0.7523 0.5998; neighbours 2 Fe at 1.98–2.01 Å, 4 Sr at 2.62 Å
O ×16 at 0.0000 0.7496 0.6999; neighbours 2 Fe at 1.99 Å, 4 Sr at 2.63 Å
Volume 272.6 Å³ per formula unit, formation energy -1079 kcal/mol

### Sr6Mn3FeO14
Space group Amm2 (No. 38), 48 atoms in the conventional cell
Cell: a = 5.388 Å, b = 5.389 Å, c = 19.893 Å
Sr ×2 at 0.5000 0.0000 0.5004; neighbours 12 O at 2.69 Å
Sr ×2 at 0.0000 0.5000 0.5004; neighbours 12 O at 2.69 Å
Sr ×2 at 0.0000 0.5000 0.6822; neighbours 9 O at 2.50–2.70 Å
Sr ×2 at 0.5000 0.0000 0.6826; neighbours 9 O at 2.49–2.70 Å
Sr ×2 at 0.5000 0.5000 0.8168; neighbours 9 O at 2.47–2.70 Å
Sr ×2 at 0.0000 0.0000 0.8171; neighbours 9 O at 2.51–2.70 Å
Mn ×2 at 0.5000 0.5000 0.5971; neighbours 6 O at 1.89–1.95 Å
Mn ×2 at 0.5000 0.0000 0.9035; neighbours 6 O at 1.90 Å
Mn ×2 at 0.0000 0.5000 0.9021; neighbours 6 O at 1.88–1.99 Å
Fe ×2 at 0.0000 0.0000 0.5959; neighbours 6 O at 1.87–1.92 Å
O ×2 at 0.5000 0.5000 0.6928; neighbours 1 Mn at 1.90 Å, 5 Sr at 2.47–2.70 Å
O ×2 at 0.0000 0.0000 0.6910; neighbours 1 Fe at 1.89 Å, 5 Sr at 2.51–2.70 Å
O ×2 at 0.0000 0.5000 0.8077; neighbours 1 Mn at 1.88 Å, 5 Sr at 2.50–2.70 Å
O ×2 at 0.5000 0.0000 0.8079; neighbours 1 Mn at 1.90 Å, 5 Sr at 2.49–2.70 Å
O ×2 at 0.0000 0.0000 0.5019; neighbours 1 Fe at 1.87 Å, 1 Mn at 1.99 Å, 4 Sr at 2.69 Å
O ×2 at 0.5000 0.0000 0.9991; neighbours 2 Mn at 1.90–1.95 Å, 4 Sr at 2.69 Å
O ×8 at 0.7480 0.7479 0.5958; neighbours 1 Mn at 1.89 Å, 1 Fe at 1.92 Å, 4 Sr at 2.57–2.69 Å
O ×8 at 0.7511 0.2507 0.9045; neighbours 2 Mn at 1.90 Å, 4 Sr at 2.58–2.70 Å
Volume 288.8 Å³ per formula unit, formation energy -1437 kcal/mol

### MnFeV4O12
Space group C2 (No. 5), 36 atoms in the conventional cell
Cell: a = 10.027 Å, b = 9.050 Å, c = 5.820 Å, β = 110.89 °
Mn ×2 at 0.0000 0.0865 0.0000; neighbours 6 O at 2.09–2.21 Å
V ×4 at 0.7999 0.5893 0.5120; neighbours 4 O at 1.65–1.77 Å
V ×4 at 0.7981 0.4112 0.0082; neighbours 4 O at 1.64–1.77 Å
Fe ×2 at 0.0000 0.9135 0.5000; neighbours 6 O at 2.05–2.14 Å
O ×4 at 0.6196 0.5792 0.4008; neighbours 1 V at 1.69 Å, 1 Fe at 2.12 Å, 1 Mn at 2.21 Å
O ×4 at 0.8559 0.7619 0.5328; neighbours 1 V at 1.65 Å, 1 Fe at 2.05 Å
O ×4 at 0.6184 0.4219 0.8863; neighbours 1 V at 1.69 Å, 1 Fe at 2.14 Å, 1 Mn at 2.15 Å
O ×4 at 0.8614 0.4935 0.3039; neighbours 2 V at 1.77 Å
O ×4 at 0.8655 0.5052 0.8056; neighbours 2 V at 1.77 Å
O ×4 at 0.8493 0.2377 0.0281; neighbours 1 V at 1.64 Å, 1 Mn at 2.09 Å
Volume 246.7 Å³ per formula unit, formation energy -934 kcal/mol